## Crystal structures (computed, ±0.05 eV per atom)

Ca3NiN3
Space group P6_3/m (No. 176), 14 atoms in the conventional cell
Cell: a = 7.120 Å, c = 4.971 Å
Ca ×6 at 0.9183 0.6390 0.2500
Ni ×2 at 0.6667 0.3333 0.7500
N ×6 at 0.9039 0.6011 0.7500
Volume 109.1 Å³ per formula unit, formation energy -3.96 eV per formula unit
Same arrangement of atoms: Ca3FeN3, Sr3IrN3, Ca3CuN3, Sr3AlN3

---

CaP3NO9
Space group Pnma (No. 62), 56 atoms in the conventional cell
Cell: a = 13.815 Å, b = 8.211 Å, c = 9.527 Å
Ca ×4 at 0.7143 0.2500 0.0234
P ×8 at 0.3572 0.0782 0.7318
P ×4 at 0.5411 0.2500 0.7228
N ×4 at 0.5504 0.2500 0.4583
O ×8 at 0.4752 0.0979 0.7159
O ×4 at 0.3336 0.2500 0.8038
O ×8 at 0.3401 0.9490 0.8351
O ×8 at 0.3159 0.0707 0.5894
O ×4 at 0.6006 0.2500 0.5782
O ×4 at 0.6109 0.2500 0.8373
Volume 270.2 Å³ per formula unit, formation energy -29.35 eV per formula unit

---

CaP3NO9
Space group P2_1/c (No. 14), 56 atoms in the conventional cell
Cell: a = 7.299 Å, b = 10.132 Å, c = 13.842 Å, β = 117.12 °
Ca ×4 at 0.4902 0.0040 0.7859
P ×4 at 0.9339 0.7556 0.3417
P ×4 at 0.3634 0.7886 0.3799
P ×4 at 0.2601 0.7795 0.5569
N ×4 at 0.0089 0.5073 0.3638
O ×4 at 0.0211 0.7980 0.4622
O ×4 at 0.1160 0.7505 0.3142
O ×4 at 0.3774 0.8368 0.4928
O ×4 at 0.7541 0.8299 0.2678
O ×4 at 0.8636 0.6023 0.3353
O ×4 at 0.3944 0.9040 0.3251
O ×4 at 0.4776 0.6648 0.3922
O ×4 at 0.2970 0.6364 0.5750
O ×4 at 0.2881 0.8704 0.6449
Volume 227.8 Å³ per formula unit, formation energy -29.61 eV per formula unit